## Reaction energies between solids at 0 K (computed, machine-learned potential)

3 K2S + Al2Se3 → 3 K2Se + Al2S3
Formation energies (kJ/mol): K2S -362.9; Al2Se3 -508.5; K2Se -370.7; Al2S3 -638.2.
ΔE = 3×(-370.7) + 1×(-638.2) − 3×(-362.9) − 1×(-508.5) ≈ -153 ± 40 kJ/mol

3 Cs2O + 2 LuCl3 → 6 CsCl + Lu2O3
Formation energies (kJ/mol): Cs2O -339.2; LuCl3 -953.2; CsCl -443.9; Lu2O3 -1917.4.
ΔE = 6×(-443.9) + 1×(-1917.4) − 3×(-339.2) − 2×(-953.2) ≈ -1657 ± 30 kJ/mol

Na2O + SrBr2 → 2 NaBr + SrO
Formation energies (kJ/mol): Na2O -414; SrBr2 -710; NaBr -355; SrO -593.
ΔE = 2×(-355) + 1×(-593) − 1×(-414) − 1×(-710) = -179 ± 10 kJ/mol

La2S3 + 2 LuBr3 → 2 LaBr3 + Lu2S3
Formation energies (kJ/mol): La2S3 -1201.4; LuBr3 -768.2; LaBr3 -885.0; Lu2S3 -1127.9.
ΔE = 2×(-885.0) + 1×(-1127.9) − 1×(-1201.4) − 2×(-768.2) ≈ -160 ± 30 kJ/mol

SrS + ZnSe → SrSe + ZnS
Formation energies (kJ/mol): SrS -479.6; ZnSe -178.1; SrSe -459.5; ZnS -201.9.
ΔE = 1×(-459.5) + 1×(-201.9) − 1×(-479.6) − 1×(-178.1) ≈ -4 ± 12 kJ/mol

2 NaI + Rb2Te → Na2Te + 2 RbI
Formation energies (kJ/mol): NaI -289.9; Rb2Te -339.5; Na2Te -321.5; RbI -333.5.
ΔE = 1×(-321.5) + 2×(-333.5) − 2×(-289.9) − 1×(-339.5) ≈ -69 ± 20 kJ/mol

---

4 NdCl3 + 3 HfO2 -> 2 Nd2O3 + 3 HfCl4   895 ± 40 kJ/mol
3 Na2Se + 2 GdBr3 -> 6 NaBr + Gd2Se3   -452 ± 50 kJ/mol
3 Cs2Se + 2 AlI3 -> 6 CsI + Al2Se3   -870 ± 50 kJ/mol
3 Ag2O + 2 LuBr3 -> 6 AgBr + Lu2O3   -840 ± 30 kJ/mol
3 CaCl2 + Gd2O3 -> 3 CaO + 2 GdCl3   305 ± 20 kJ/mol
4 GaF3 + 3 ZrBr4 -> 4 GaBr3 + 3 ZrF4   -619 ± 20 kJ/mol
Li2S + Ag2O -> Li2O + Ag2S   -149 ± 13 kJ/mol
Cd3N2 + Sc2S3 -> 3 CdS + 2 ScN   -448 ± 30 kJ/mol

---

Na2S + BeF2 -> 2 NaF + BeS   -0.04 ± 0.14 eV
3 CaI2 + 2 LuF3 -> 3 CaF2 + 2 LuI3   1.71 ± 0.12 eV
Al2O3 + 2 LuCl3 -> 2 AlCl3 + Lu2O3   2.62 ± 0.2 eV
3 CaS + Sc2Se3 -> 3 CaSe + Sc2S3   -0.33 ± 0.3 eV
3 BeBr2 + 2 LuN -> Be3N2 + 2 LuBr3   -3.12 ± 0.4 eV
2 LiCl + Rb2Se -> Li2Se + 2 RbCl   -1.15 ± 0.2 eV
2 LiI + SrF2 -> 2 LiF + SrI2   -0.33 ± 0.05 eV
BeBr2 + CdS -> BeS + CdBr2   -0.56 ± 0.11 eV
2 Ag2O + ZrTe2 -> 2 Ag2Te + ZrO2   -8.28 ± 0.3 eV
2 La2Te3 + 3 HfBr4 -> 4 LaBr3 + 3 HfTe2   -5.28 ± 0.8 eV

---

2 AgI + SrTe → Ag2Te + SrI2   -21 ± 4 kcal/mol
2 Rb2O + ZrBr4 → 4 RbBr + ZrO2   -313 ± 4 kcal/mol
YF3 + LaN → YN + LaF3   -22 ± 5 kcal/mol
2 CaTe + ZrS2 → 2 CaS + ZrTe2   -3 ± 5 kcal/mol
K2Se + CdBr2 → 2 KBr + CdSe   -58 ± 4 kcal/mol
3 MgS + Lu2O3 → 3 MgO + Lu2S3   -3 ± 6 kcal/mol
MgS + ZnF2 → MgF2 + ZnS   -53 ± 3 kcal/mol
3 ZnTe + 2 YBr3 → 3 ZnBr2 + Y2Te3   59 ± 10 kcal/mol
4 LaF3 + 3 HfSe2 → 2 La2Se3 + 3 HfF4   45 ± 17 kcal/mol
K2O + SrCl2 → 2 KCl + SrO   -67 ± 2 kcal/mol

---

Na2S + Cs2O = Na2O + Cs2S   −0.67 ± 0.14 eV
3 CdCl2 + Lu2Te3 = 3 CdTe + 2 LuCl3   −2.80 ± 0.4 eV

---

2 GaI3 + Sc2Te3 ⟶ Ga2Te3 + 2 ScI3
Formation energies (kJ/mol): GaI3 -224.8; Sc2Te3 -690.5; Ga2Te3 -197.2; ScI3 -501.3.
ΔE = 1×(-197.2) + 2×(-501.3) − 2×(-224.8) − 1×(-690.5) ≈ -60 ± 40 kJ/mol

2 Li3N + 3 Na2Te ⟶ 3 Li2Te + 2 Na3N
Formation energies (kJ/mol): Li3N -167.8; Na2Te -321.5; Li2Te -347.7; Na3N 78.9.
ΔE = 3×(-347.7) + 2×(78.9) − 2×(-167.8) − 3×(-321.5) ≈ 415 ± 60 kJ/mol

3 ZnCl2 + Gd2Se3 ⟶ 3 ZnSe + 2 GdCl3
Formation energies (kJ/mol): ZnCl2 -420.0; Gd2Se3 -1044.3; ZnSe -178.1; GdCl3 -1015.7.
ΔE = 3×(-178.1) + 2×(-1015.7) − 3×(-420.0) − 1×(-1044.3) ≈ -261 ± 40 kJ/mol

2 BaO + HfSe2 ⟶ 2 BaSe + HfO2
Formation energies (kJ/mol): BaO -552.8; HfSe2 -444.5; BaSe -462.1; HfO2 -1122.2.
ΔE = 2×(-462.1) + 1×(-1122.2) − 2×(-552.8) − 1×(-444.5) ≈ -496 ± 20 kJ/mol

3 BaF2 + Sc2S3 ⟶ 3 BaS + 2 ScF3
Formation energies (kJ/mol): BaF2 -1214; Sc2S3 -1068; BaS -473; ScF3 -1653.
ΔE = 3×(-473) + 2×(-1653) − 3×(-1214) − 1×(-1068) = -15 ± 30 kJ/mol

3 CdS + 2 YF3 ⟶ 3 CdF2 + Y2S3
Formation energies (kJ/mol): CdS -154.5; YF3 -1734.3; CdF2 -705.4; Y2S3 -1175.5.
ΔE = 3×(-705.4) + 1×(-1175.5) − 3×(-154.5) − 2×(-1734.3) ≈ 640 ± 30 kJ/mol

2 BaS + ZrSe2 ⟶ 2 BaSe + ZrS2
Formation energies (kJ/mol): BaS -473.41; ZrSe2 -440.28; BaSe -462.06; ZrS2 -504.38.
ΔE = 2×(-462.06) + 1×(-504.38) − 2×(-473.41) − 1×(-440.28) ≈ -41 ± 20 kJ/mol

3 NaCl + ScBr3 ⟶ 3 NaBr + ScCl3
Formation energies (kJ/mol): NaCl -412.8; ScBr3 -711.1; NaBr -355.1; ScCl3 -951.0.
ΔE = 3×(-355.1) + 1×(-951.0) − 3×(-412.8) − 1×(-711.1) ≈ -67 ± 7 kJ/mol

Sr3N2 + 2 GaBr3 ⟶ 3 SrBr2 + 2 GaN
Formation energies (kJ/mol): Sr3N2 -286.0; GaBr3 -373.4; SrBr2 -710.1; GaN -131.9.
ΔE = 3×(-710.1) + 2×(-131.9) − 1×(-286.0) − 2×(-373.4) ≈ -1361 ± 40 kJ/mol

3 SrBr2 + 2 AlF3 ⟶ 3 SrF2 + 2 AlBr3
Formation energies (kJ/mol): SrBr2 -710; AlF3 -1515; SrF2 -1232; AlBr3 -497.
ΔE = 3×(-1232) + 2×(-497) − 3×(-710) − 2×(-1515) = 470 ± 12 kJ/mol